Crystal structures (calculated, ±0.05 eV/atom)

UN2Br4O4
Space group P-1 (No. 2), 11 atoms in the conventional cell
Cell: a = 4.782 Å, b = 4.834 Å, c = 10.480 Å, α = 88.67 °, β = 82.16 °, γ = 82.96 °
U ×1 at 0.0000 0.0000 0.0000
Br ×2 at 0.8073 0.2092 0.4110
Br ×2 at 0.5944 0.3313 0.8430
N ×2 at 0.1756 0.2103 0.4036
O ×2 at 0.9412 0.7143 0.9055
O ×2 at 0.3571 0.0676 0.8549
Volume 238.2 Å³ per formula unit, formation energy −0.341 eV/atom

---

ZrRh
Space group Cmcm (No. 63), 16 atoms in the conventional cell
Cell: a = 3.347 Å, b = 19.538 Å, c = 4.341 Å
Zr ×4 at 0.5000 0.5611 0.7500
Zr ×4 at 0.5000 0.6944 0.2500
Rh ×4 at 0.5000 0.9427 0.7500
Rh ×4 at 0.5000 0.8318 0.2500
Volume 35.5 Å³ per formula unit, formation energy −0.829 eV/atom

---

ZrTiP2SO12
Space group P1 (No. 1), 102 atoms in the conventional cell
Cell: a = 8.617 Å, b = 8.640 Å, c = 22.254 Å, α = 89.88 °, β = 89.99 °, γ = 60.15 °
Zr: neighbours 6 O at 1.98–2.18 Å
Ti: neighbours 6 O at 1.83–2.12 Å
P: neighbours 4 O at 1.51–1.54 Å
S: neighbours 4 O at 1.45–1.48 Å
O: neighbours 0 to 1 P at 1.51–1.54 Å, 0 to 1 Zr at 1.98–2.18 Å, 0 to 1 S at 1.45–1.48 Å, 0 to 1 Ti at 1.83–2.12 Å
Volume 239.5 Å³ per formula unit, formation energy −2.671 eV/atom